# Crystal structure (computed, ±0.07 eV per atom)

Th3Ta
Space group P6_3/mmc (No. 194), 8 atoms in the conventional cell
Cell: a = 6.779 Å, c = 5.687 Å
Th ×6 at 0.3494 0.1747 0.7500; neighbours 14 Th at 3.23–4.99 Å, 4 Ta at 3.39 Å
Ta ×2 at 0.6667 0.3333 0.2500; neighbours 12 Th at 3.39 Å
Volume 113.2 Å³ per formula unit, formation energy 1.26 eV per formula unit